Lowest-energy products of mixtures of solids, 0 K (calculated)

Yb2O3 + Rh: no products of lower energy found
3 CeS2 + 2 U → Ce2S3 + CeS + 2 US   -118 ± 20 kcal/mol
CeF3 + LiF: no products of lower energy found
GeS2 + 2 Mg → Ge + 2 MgS   -131 ± 4 kcal/mol
3 TaCl5 + 5 Pr → 3 Ta + 5 PrCl3   -619 ± 10 kcal/mol
2 SbCl3 + 4 Ni → 3 NiCl2 + NiSb2   -55 ± 5 kcal/mol
CrF3 + AlF3: no products of lower energy found
BeTe + 2 Cs → Be + Cs2Te   -59 ± 4 kcal/mol

---

Yb2O3 + Re2O7: no products of lower energy found
GaN + Zn: no products of lower energy found
ScCl3 + Y → Sc + YCl3   -16 ± 2 kcal/mol

---

Polymorphs of YbPO4 (±7 meV/atom)

a) I4_1/a, 62.2 Å³ per formula unit, relative energy 67 meV/atom; a = 4.757 Å, c = 10.987 Å; origin choice 2
   Yb (0.500, 0.250, 0.875): 8 O at 2.30–2.36 Å
   P (0.500, 0.250, 0.375): 4 O at 1.54 Å
   O (0.128, 0.993, 0.800): 1 P at 1.54 Å, 2 Yb at 2.30–2.36 Å
b) I4_1/amd, 68.8 Å³ per formula unit, relative energy 0 meV/atom; a = 6.800 Å, c = 5.950 Å; origin choice 2
   Yb (0.000, 0.750, 0.125): 8 O at 2.26–2.34 Å
   P (0.000, 0.250, 0.375): 4 O at 1.54 Å
   O (0.176, 0.250, 0.537): 1 P at 1.54 Å, 2 Yb at 2.26–2.34 Å